Crystal structures of Li2Ni3SbO8 (calculated, from a machine-learned potential, ±7 meV/atom)

A) R-3, 140.4 Å³ per formula unit, relative energy 1 meV/atom; a = 5.768 Å, c = 14.621 Å
   Li (0.000, 0.000, 0.872): 4 O at 1.92–2.11 Å
   Ni (0.000, 0.500, 0.000): 6 O at 1.89–2.12 Å
   Sb (0.667, 0.333, 0.833): 6 O at 1.98 Å
   O (0.000, 0.000, 0.728): 3 Ni at 1.89 Å, 1 Li at 2.11 Å
   O (0.793, 0.152, 0.918): 2 Ni at 1.89–2.12 Å, 1 Li at 1.92 Å, 1 Sb at 1.98 Å
B) P31c, 134.2 Å³ per formula unit, relative energy 0 meV/atom; a = 5.735 Å, c = 9.423 Å
   Li (0.333, 0.667, 0.903): 4 O at 1.90–2.05 Å
   Li (0.000, 0.000, 0.990): 4 O at 1.79–1.90 Å
   Ni (0.175, 0.837, 0.214): 6 O at 1.86–2.12 Å
   Sb (0.333, 0.667, 0.487): 6 O at 1.96–2.02 Å
   O (0.183, 0.856, 0.593): 1 Li at 1.90 Å, 2 Ni at 1.91–2.12 Å, 1 Sb at 1.96 Å
   O (0.031, 0.545, 0.345): 1 Li at 1.90 Å, 2 Ni at 1.90–2.09 Å, 1 Sb at 2.02 Å
   O (0.333, 0.667, 0.120): 3 Ni at 1.86 Å, 1 Li at 2.05 Å
   O (0.000, 0.000, 0.300): 1 Li at 1.79 Å, 3 Ni at 1.86 Å
C) R-3c, 140.2 Å³ per formula unit, relative energy 12 meV/atom; a = 5.756 Å, c = 29.324 Å
   Li (0.333, 0.667, 0.603): 4 O at 1.91–2.13 Å
   Ni (0.833, 0.167, 0.667): 6 O at 1.89–2.08 Å
   Sb (0.333, 0.667, 0.417): 6 O at 1.98 Å
   O (0.333, 0.667, 0.531): 3 Ni at 1.89 Å, 1 Li at 2.13 Å
   O (0.199, 0.359, 0.459): 1 Li at 1.91 Å, 2 Ni at 1.92–2.08 Å, 1 Sb at 1.98 Å